Crystal structures (calculated, ±1.5 kcal/mol per atom)

UZr2
Space group P-6m2 (No. 187), 3 atoms in the conventional cell
Cell: a = 5.087 Å, c = 3.032 Å
Zr ×1 at 0.0000 0.0000 0.0000; neighbours 8 Zr at 3.03–3.31 Å, 6 U at 3.31 Å
Zr ×1 at 0.3333 0.6667 0.5000; neighbours 9 U at 2.94–4.22 Å, 8 Zr at 3.03–3.31 Å
U ×1 at 0.6667 0.3333 0.5000; neighbours 15 Zr at 2.94–4.22 Å, 2 U at 3.03 Å
Volume 68.0 Å³ per formula unit, formation energy 9 kcal/mol

YbGeO3
Space group Pm-3m (No. 221), 5 atoms in the conventional cell
Cell: a = 3.740 Å
Yb ×1 at 0.5000 0.5000 0.5000; neighbours 12 O at 2.64 Å
Ge ×1 at 0.0000 0.0000 0.0000; neighbours 6 O at 1.87 Å
O ×3 at 0.0000 0.0000 0.5000; neighbours 2 Ge at 1.87 Å, 4 Yb at 2.64 Å
Volume 52.3 Å³ per formula unit, formation energy -290 kcal/mol

Mg6CuB
Space group Amm2 (No. 38), 16 atoms in the conventional cell
Cell: a = 3.289 Å, b = 8.742 Å, c = 10.275 Å
Mg ×4 at 0.5000 0.3355 0.1485; neighbours 2 B at 2.52 Å, 10 Mg at 2.88–3.38 Å, 1 Cu at 2.96 Å
Mg ×2 at 0.5000 0.5000 0.8578; neighbours 2 B at 2.39 Å, 10 Mg at 2.89–3.31 Å
Mg ×4 at 0.0000 0.2333 0.9038; neighbours 2 Cu at 2.62 Å, 1 B at 2.65 Å, 9 Mg at 2.89–3.29 Å
Mg ×2 at 0.0000 0.5000 0.6122; neighbours 2 Cu at 2.73 Å, 10 Mg at 2.96–3.38 Å
Cu ×2 at 0.5000 0.5000 0.3998; neighbours 8 Mg at 2.62–2.96 Å, 2 Cu at 3.29 Å
B ×2 at 0.0000 0.5000 0.0266; neighbours 8 Mg at 2.39–2.65 Å
Volume 147.7 Å³ per formula unit, formation energy 33 kcal/mol

TmNiGa4
Space group Cmcm (No. 63), 24 atoms in the conventional cell
Cell: a = 4.033 Å, b = 15.071 Å, c = 6.479 Å
Tm ×4 at 0.0000 0.6199 0.7500; neighbours 13 Ga at 2.86–3.33 Å, 4 Ni at 3.10–3.60 Å, 2 Tm at 4.03 Å
Ga ×4 at 0.5000 0.5000 0.0000; neighbours 6 Ga at 2.79 Å, 4 Tm at 3.16 Å
Ga ×4 at 0.5000 0.9303 0.7500; neighbours 1 Ni at 2.32 Å, 8 Ga at 2.79–2.96 Å, 3 Tm at 2.86–3.33 Å
Ga ×8 at 0.0000 0.8151 0.9502; neighbours 3 Ni at 2.38–2.47 Å, 6 Ga at 2.59–2.96 Å, 3 Tm at 2.97–3.21 Å
Ni ×4 at 0.5000 0.7761 0.7500; neighbours 7 Ga at 2.32–2.47 Å, 4 Tm at 3.10–3.60 Å
Volume 98.4 Å³ per formula unit, formation energy -82 kcal/mol

CrN2
Space group Cc (No. 9), 36 atoms in the conventional cell
Cell: a = 13.684 Å, b = 5.477 Å, c = 4.942 Å, β = 99.92 °
Cr ×4 at 0.8329 0.9037 0.7113; neighbours 6 N at 1.67–2.19 Å
Cr ×4 at 0.6675 0.4053 0.7798; neighbours 6 N at 1.65–2.23 Å
Cr ×4 at 0.5018 0.0943 0.3008; neighbours 6 N at 1.66–2.25 Å
N ×4 at 0.9063 0.1422 0.5221; neighbours 3 Cr at 1.70–2.25 Å
N ×4 at 0.5939 0.6416 0.9663; neighbours 3 Cr at 1.72–2.00 Å
N ×4 at 0.9261 0.3567 0.0346; neighbours 3 Cr at 1.70–2.19 Å
N ×4 at 0.5723 0.8677 0.4473; neighbours 3 Cr at 1.66–2.23 Å
N ×4 at 0.7560 0.1193 0.7873; neighbours 3 Cr at 1.67–2.18 Å
N ×4 at 0.7432 0.6187 0.7004; neighbours 3 Cr at 1.65–2.16 Å
Volume 30.4 Å³ per formula unit, formation energy 25 kcal/mol

PmWO3
Space group Pm-3m (No. 221), 5 atoms in the conventional cell
Cell: a = 3.963 Å
Pm ×1 at 0.5000 0.5000 0.5000; neighbours 12 O at 2.80 Å
W ×1 at 0.0000 0.0000 0.0000; neighbours 6 O at 1.98 Å
O ×3 at 0.0000 0.0000 0.5000; neighbours 2 W at 1.98 Å, 4 Pm at 2.80 Å
Volume 62.2 Å³ per formula unit, formation energy -278 kcal/mol